Sc4Zr3N8 polymorphs (computed, ±10 kJ/mol)

A) P-1, 171.1 Å³ per formula unit, energy above the lowest 0.0 kJ/mol; a = 3.232 Å, b = 3.232 Å, c = 18.939 Å, α = 88.3 °, β = 85.6 °, γ = 60.2 °
   Zr: 6 N at 2.26–2.30 Å
   Sc: 6 to 7 N at 2.08–2.39 Å
   N: 0 to 1 N at 1.38 Å, 0 to 6 Sc at 2.08–2.39 Å, 0 to 6 Zr at 2.26–2.30 Å

B) R3m, 197.6 Å³ per formula unit, energy above the lowest 136.5 kJ/mol; a = 3.363 Å, c = 60.523 Å
   Zr: 4 to 7 N at 2.00–3.00 Å
   Sc: 4 to 6 N at 2.02–2.52 Å
   N: 0 to 6 Sc at 2.02–2.52 Å, 0 to 6 Zr at 2.00–3.00 Å